Relaxed crystal structures (computed, ±0.05 eV/atom)

### KNbCl6
Space group F-43m (No. 216), 32 atoms in the conventional cell
Cell: a = 9.718 Å
K ×4 at 0.7500 0.2500 0.2500
Nb ×4 at 0.0000 0.5000 0.5000
Cl ×24 at 0.5000 0.2586 0.0000
Volume 229.5 Å³ per formula unit, formation energy -1.626 eV/atom

---

### SmTmTl2
Space group Fm-3m (No. 225), 16 atoms in the conventional cell
Cell: a = 7.536 Å
Sm ×4 at 0.0000 0.5000 0.0000
Tm ×4 at 0.5000 0.5000 0.0000
Tl ×8 at 0.7500 0.7500 0.2500
Volume 107.0 Å³ per formula unit, formation energy -0.521 eV/atom

---

### Cs3Re3S4I4
Space group Fm-3m (No. 225), 112 atoms in the conventional cell
Cell: a = 15.691 Å
Cs ×24 at 0.0000 0.7500 0.7500
Re ×24 at 0.8829 0.5000 0.0000
S ×32 at 0.1080 0.3920 0.1080
I ×24 at 0.0000 0.5000 0.7061
I ×8 at 0.7500 0.2500 0.2500
Volume 482.9 Å³ per formula unit, formation energy -1.107 eV/atom

---

### Mg14MnAl
Space group Amm2 (No. 38), 32 atoms in the conventional cell
Cell: a = 10.181 Å, b = 6.247 Å, c = 10.866 Å
Mg ×2 at 0.0000 0.5000 0.6663
Mg ×2 at 0.0000 0.0000 0.6662
Mg ×4 at 0.5000 0.7489 0.4143
Mg ×4 at 0.0000 0.7500 0.4178
Mg ×8 at 0.2603 0.7511 0.5850
Mg ×4 at 0.2531 0.0000 0.3321
Mg ×4 at 0.2531 0.5000 0.3313
Mn ×2 at 0.5000 0.0000 0.6684
Al ×2 at 0.5000 0.5000 0.6679
Volume 345.6 Å³ per formula unit, formation energy 0.029 eV/atom

---

### Li9Co5Mn2O16
Space group P1 (No. 1), 32 atoms in the conventional cell
Cell: a = 5.608 Å, b = 6.334 Å, c = 7.517 Å, α = 88.83 °, β = 79.14 °, γ = 77.13 °
Li ×1 at 0.1273 0.8824 0.6280
Li ×1 at 0.6261 0.3689 0.1207
Li ×1 at 0.3697 0.1354 0.3977
Li ×1 at 0.8894 0.6077 0.8617
Li ×1 at 0.6123 0.8903 0.6304
Li ×1 at 0.1327 0.3708 0.1124
Li ×1 at 0.8679 0.1376 0.3869
Li ×1 at 0.3739 0.6074 0.8615
Li ×1 at 0.2538 0.2547 0.7458
Mn ×1 at 0.0018 0.0054 0.9931
Mn ×1 at 0.2511 0.7479 0.2523
Co ×1 at 0.4988 0.4995 0.5029
Co ×1 at 0.7501 0.7494 0.2505
Co ×1 at 0.4987 0.0007 0.9990
Co ×1 at 0.0001 0.4987 0.5023
Co ×1 at 0.7496 0.2492 0.7490
O ×1 at 0.8054 0.9512 0.8269
O ×1 at 0.3051 0.4574 0.3244
O ×1 at 0.0462 0.2051 0.5676
O ×1 at 0.5535 0.7019 0.0795
O ×1 at 0.3038 0.9362 0.8329
O ×1 at 0.8036 0.4592 0.3257
O ×1 at 0.5688 0.2062 0.5684
O ×1 at 0.0568 0.7014 0.0776
O ×1 at 0.4431 0.8006 0.4220
O ×1 at 0.9340 0.2913 0.9366
O ×1 at 0.6970 0.0426 0.1729
O ×1 at 0.1906 0.5628 0.6684
O ×1 at 0.9459 0.7985 0.4215
O ×1 at 0.4547 0.2925 0.9339
O ×1 at 0.1925 0.0443 0.1742
O ×1 at 0.6959 0.5429 0.6735
Volume 255.6 Å³ per formula unit, formation energy -1.895 eV/atom

---

### FeBi3Mo2O12
Space group C2/c (No. 15), 72 atoms in the conventional cell
Cell: a = 16.857 Å, b = 11.584 Å, c = 5.246 Å, β = 107.21 °
Fe ×4 at 0.5000 0.3811 0.7500
Bi ×8 at 0.8485 0.8869 0.0946
Bi ×4 at 0.5000 0.8450 0.7500
Mo ×8 at 0.6683 0.1278 0.9239
O ×8 at 0.7173 0.7874 0.2382
O ×8 at 0.6147 0.2111 0.1178
O ×8 at 0.0870 0.9592 0.0075
O ×8 at 0.5919 0.9543 0.1978
O ×8 at 0.5499 0.7045 0.0275
O ×8 at 0.2536 0.0417 0.3577
Volume 244.7 Å³ per formula unit, formation energy -1.674 eV/atom


Relaxed crystal structures (±3 kJ/mol per atom)

### SmNb6Cl13O3
Space group I4_122 (No. 98), 184 atoms in the conventional cell
Cell: a = 9.335 Å, c = 53.223 Å
Sm ×8 at 0.0000 0.0000 0.0939
Nb ×16 at 0.1371 0.0841 0.2176
Nb ×16 at 0.1194 0.6848 0.0609
Nb ×16 at 0.1205 0.0910 0.1619
Cl ×8 at 0.2400 0.2500 0.1250
Cl ×16 at 0.3049 0.1986 0.1888
Cl ×16 at 0.2911 0.6099 0.0937
Cl ×16 at 0.0138 0.1875 0.0281
Cl ×16 at 0.2994 0.6208 0.0297
Cl ×8 at 0.3188 0.3188 0.0000
Cl ×8 at 0.0000 0.0000 0.2536
Cl ×16 at 0.2382 0.5656 0.1826
O ×16 at 0.0054 0.2343 0.0870
O ×8 at 0.0000 0.0000 0.1353
Volume 579.7 Å³ per formula unit, formation energy −4221 kJ/mol
Same arrangement of atoms: SmTa6Br13O3

### Nb3Te4ClO15
Space group C2/c (No. 15), 184 atoms in the conventional cell
Cell: a = 18.863 Å, b = 7.802 Å, c = 21.037 Å, β = 116.57 °
Nb ×8 at 0.8820 0.8884 0.5089
Nb ×8 at 0.1239 0.6085 0.4962
Nb ×8 at 0.2436 0.3743 0.7473
Te ×8 at 0.9555 0.8095 0.3748
Te ×8 at 0.8337 0.1952 0.6293
Te ×8 at 0.0702 0.7000 0.6457
Te ×8 at 0.8193 0.3055 0.1372
Cl ×4 at 0.0000 0.7988 0.7500
Cl ×4 at 0.0000 0.6972 0.2500
O ×8 at 0.1232 0.3813 0.5004
O ×8 at 0.6409 0.6127 0.1829
O ×8 at 0.1689 0.8393 0.9273
O ×8 at 0.1475 0.6043 0.4099
O ×8 at 0.9012 0.3334 0.4276
O ×8 at 0.7197 0.3904 0.0736
O ×8 at 0.9856 0.1581 0.0927
O ×8 at 0.7090 0.1808 0.3190
O ×8 at 0.2348 0.6561 0.5536
O ×8 at 0.7809 0.1215 0.1717
O ×8 at 0.0657 0.1125 0.5512
O ×8 at 0.1079 0.8819 0.4656
O ×8 at 0.1396 0.3131 0.6727
O ×8 at 0.9923 0.3902 0.5777
O ×8 at 0.7739 0.3964 0.2526
Volume 346.1 Å³ per formula unit, formation energy −4231 kJ/mol

### NbTe4Cl4O
Space group P-1 (No. 2), 40 atoms in the conventional cell
Cell: a = 7.832 Å, b = 12.022 Å, c = 12.477 Å, α = 81.56 °, β = 82.29 °, γ = 79.26 °
Nb ×2 at 0.5567 0.7589 0.2685
Nb ×2 at 0.0556 0.7582 0.2726
Te ×2 at 0.5713 0.5761 0.7164
Te ×2 at 0.7500 0.8809 0.7588
Te ×2 at 0.2383 0.6548 0.6418
Te ×2 at 0.7870 0.7336 0.6104
Te ×2 at 0.2336 0.8456 0.8790
Te ×2 at 0.4859 0.6470 0.9165
Te ×2 at 0.2720 0.8692 0.6541
Te ×2 at 0.9244 0.7514 0.9202
Cl ×2 at 0.1490 0.6372 0.1295
Cl ×2 at 0.5649 0.9004 0.1166
Cl ×2 at 0.0854 0.5922 0.4006
Cl ×2 at 0.5085 0.8986 0.3915
Cl ×2 at 0.6146 0.6115 0.4187
Cl ×2 at 0.0408 0.8736 0.4130
Cl ×2 at 0.6783 0.6157 0.1520
Cl ×2 at 0.0824 0.9196 0.1362
O ×2 at 0.8305 0.7699 0.2700
O ×2 at 0.3368 0.7469 0.2707
Volume 283.7 Å³ per formula unit, formation energy −973 kJ/mol


Relaxed crystal structures (±0.03 eV/atom)

### Pr3NbCl3O6
Space group P6_3/m (No. 176), 26 atoms in the conventional cell
Cell: a = 9.165 Å, c = 5.333 Å
Pr ×6 at 0.6838 0.0917 0.2500; neighbours 6 O at 2.34–2.57 Å, 4 Cl at 2.94–3.01 Å
Nb ×2 at 0.3333 0.6667 0.2500; neighbours 6 O at 1.98 Å
Cl ×6 at 0.0518 0.2391 0.2500; neighbours 4 Pr at 2.94–3.01 Å
O ×12 at 0.3623 0.5181 0.4895; neighbours 1 Nb at 1.98 Å, 3 Pr at 2.34–2.57 Å
Volume 194.0 Å³ per formula unit, formation energy −3.197 eV/atom

### Nb2S4Cl9O5
Space group P1 (No. 1), 20 atoms in the conventional cell
Cell: a = 7.006 Å, b = 7.448 Å, c = 9.541 Å, α = 70.36 °, β = 76.16 °, γ = 84.29 °
Nb ×1 at 0.1499 0.1296 0.7674; neighbours 4 Cl at 2.34 Å, 4 S at 2.63–2.72 Å
Nb ×1 at 0.8833 0.8805 0.2164; neighbours 4 Cl at 2.30–2.59 Å, 4 S at 2.59–2.63 Å
S ×1 at 0.1189 0.7899 0.9908; neighbours 1 S at 1.98 Å, 2 Nb at 2.62–2.69 Å
S ×1 at 0.1788 0.1013 0.0437; neighbours 1 S at 2.03 Å, 2 Nb at 2.63 Å
S ×1 at 0.9141 0.2102 0.9987; neighbours 1 S at 2.03 Å, 2 Nb at 2.62 Å
S ×1 at 0.8575 0.8857 0.9485; neighbours 1 S at 1.98 Å, 2 Nb at 2.59–2.72 Å
Cl ×1 at 0.1655 0.9266 0.6239; neighbours 1 Nb at 2.34 Å
Cl ×1 at 0.7890 0.0642 0.3746; neighbours 1 Nb at 2.31 Å
Cl ×1 at 0.2498 0.4408 0.7125; neighbours 1 Nb at 2.34 Å
Cl ×1 at 0.7434 0.5869 0.2873; neighbours 1 Nb at 2.30 Å
Cl ×1 at 0.4892 0.0633 0.7309; neighbours 1 Nb at 2.35 Å
Cl ×1 at 0.1087 0.7302 0.3617; neighbours 1 Nb at 2.31 Å
Cl ×1 at 0.9096 0.2872 0.6329; neighbours 1 Nb at 2.34 Å
Cl ×1 at 0.5199 0.9851 0.2116; neighbours 1 O at 1.63 Å, 1 Nb at 2.59 Å
Cl ×1 at 0.5314 0.5152 0.9701
O ×1 at 0.3404 0.3363 0.3448; neighbours 1 O at 1.21 Å
O ×1 at 0.7725 0.6959 0.6830; neighbours 1 O at 1.20 Å
O ×1 at 0.2064 0.3279 0.2880; neighbours 1 O at 1.21 Å
O ×1 at 0.6175 0.6184 0.7321; neighbours 1 O at 1.20 Å
O ×1 at 0.4540 0.9248 0.0810; neighbours 1 Cl at 1.63 Å
Volume 455.1 Å³ per formula unit, formation energy −0.549 eV/atom